# Relaxed crystal structure (computed, machine-learned potential, ±3 kJ/mol per atom)

### CaMnP4O12
Space group C2/c (No. 15), 72 atoms in the conventional cell
Cell: a = 12.299 Å, b = 8.726 Å, c = 10.089 Å, β = 118.99 °
Ca ×4 at 0.5000 0.4544 0.7500; neighbours 6 O at 2.24–2.42 Å
Mn ×4 at 0.7500 0.7500 0.5000; neighbours 6 O at 2.11–2.19 Å
P ×8 at 0.8102 0.5017 0.8061; neighbours 4 O at 1.47–1.59 Å
P ×8 at 0.4945 0.2217 0.0274; neighbours 4 O at 1.47–1.60 Å
O ×8 at 0.9131 0.3779 0.8288; neighbours 2 P at 1.59 Å
O ×8 at 0.3783 0.1100 0.9499; neighbours 2 P at 1.59 Å
O ×8 at 0.7733 0.5843 0.6640; neighbours 1 P at 1.47 Å, 1 Mn at 2.11 Å
O ×8 at 0.2108 0.9224 0.8259; neighbours 1 P at 1.50 Å, 1 Mn at 2.18 Å, 1 Ca at 2.34 Å
O ×8 at 0.5506 0.2436 0.9255; neighbours 1 P at 1.50 Å, 1 Mn at 2.19 Å, 1 Ca at 2.42 Å
O ×8 at 0.4572 0.3586 0.0795; neighbours 1 P at 1.47 Å, 1 Ca at 2.24 Å
Volume 236.8 Å³ per formula unit, formation energy −4624 kJ/mol


# Relaxed crystal structures

MgFeBiO5
Space group P2_1/c (No. 14), 32 atoms in the conventional cell
Cell: a = 5.269 Å, b = 10.259 Å, c = 8.290 Å, β = 110.26 °
Mg ×4 at 0.9628 0.0898 0.8344; neighbours 6 O at 1.97–2.25 Å
Fe ×4 at 0.3623 0.3844 0.0541; neighbours 5 O at 1.89–2.21 Å
Bi ×4 at 0.4636 0.8973 0.8419; neighbours 6 O at 2.03–2.15 Å
O ×4 at 0.6474 0.9543 0.6627; neighbours 2 Fe at 1.92–2.21 Å, 1 Bi at 2.12 Å, 1 Mg at 2.25 Å
O ×4 at 0.1820 0.0277 0.6863; neighbours 1 Fe at 1.91 Å, 1 Mg at 2.06 Å, 1 Bi at 2.08 Å
O ×4 at 0.3127 0.7864 0.3047; neighbours 1 Mg at 1.97 Å, 1 Fe at 1.98 Å, 1 Bi at 2.03 Å
O ×4 at 0.7372 0.4561 0.4890; neighbours 2 Mg at 2.08–2.22 Å, 2 Bi at 2.12–2.15 Å
O ×4 at 0.7865 0.7152 0.4987; neighbours 1 Fe at 1.89 Å, 1 Mg at 2.01 Å, 1 Bi at 2.09 Å
Volume 105.1 Å³ per formula unit, formation energy -1241 kJ/mol

---

Sn2P5O15
Space group Pc (No. 7), 44 atoms in the conventional cell
Cell: a = 5.308 Å, b = 9.238 Å, c = 13.348 Å, β = 112.96 °
Sn ×2 at 0.2088 0.7088 0.0758; neighbours 6 O at 2.10–2.77 Å
Sn ×2 at 0.8265 0.7109 0.4180; neighbours 5 O at 2.16–2.79 Å
P ×2 at 0.4687 0.1931 0.0765; neighbours 4 O at 1.48–1.59 Å
P ×2 at 0.7324 0.4748 0.1544; neighbours 4 O at 1.48–1.60 Å
P ×2 at 0.5239 0.9867 0.2494; neighbours 4 O at 1.48–1.60 Å
P ×2 at 0.2222 0.4665 0.3532; neighbours 4 O at 1.47–1.60 Å
P ×2 at 0.5400 0.2003 0.4128; neighbours 4 O at 1.49–1.59 Å
O ×2 at 0.6201 0.1736 0.0046; neighbours 1 P at 1.48 Å, 1 Sn at 2.16 Å
O ×2 at 0.1712 0.1633 0.0335; neighbours 1 P at 1.48 Å, 1 Sn at 2.21 Å
O ×2 at 0.8654 0.4831 0.0755; neighbours 1 P at 1.48 Å, 2 Sn at 2.71–2.77 Å
O ×2 at 0.5066 0.3523 0.1249; neighbours 2 P at 1.58 Å
O ×2 at 0.2866 0.9008 0.1749; neighbours 1 P at 1.49 Å, 1 Sn at 2.15 Å
O ×2 at 0.6020 0.6105 0.1743; neighbours 1 P at 1.50 Å, 1 Sn at 2.18 Å
O ×2 at 0.6227 0.0995 0.1830; neighbours 2 P at 1.58 Å
O ×2 at 0.9365 0.4097 0.2677; neighbours 2 P at 1.59 Å
O ×2 at 0.4059 0.0850 0.3195; neighbours 2 P at 1.58–1.60 Å
O ×2 at 0.2902 0.6089 0.3218; neighbours 1 P at 1.47 Å, 1 Sn at 2.79 Å
O ×2 at 0.7722 0.9100 0.3223; neighbours 1 P at 1.48 Å, 1 Sn at 2.19 Å
O ×2 at 0.4324 0.3464 0.3472; neighbours 2 P at 1.59 Å
O ×2 at 0.2074 0.4523 0.4628; neighbours 1 P at 1.50 Å, 1 Sn at 2.12 Å
O ×2 at 0.4191 0.1783 0.4959; neighbours 1 P at 1.50 Å, 1 Sn at 2.10 Å
O ×2 at 0.8437 0.1971 0.4509; neighbours 1 P at 1.49 Å, 1 Sn at 2.18 Å
Volume 301.3 Å³ per formula unit, formation energy -4694 kJ/mol

---

Na2CaZnS3O12
Space group P1 (No. 1), 114 atoms in the conventional cell
Cell: a = 8.787 Å, b = 8.828 Å, c = 21.989 Å, α = 89.89 °, β = 89.06 °, γ = 60.52 °
Na: neighbours 6 to 9 O at 2.27–3.03 Å
Ca: neighbours 7 O at 2.22–3.06 Å
Zn: neighbours 5 to 6 O at 1.97–2.31 Å
S: neighbours 4 O at 1.44–1.51 Å
O: neighbours 1 S at 1.44–1.51 Å, 0 to 1 Zn at 1.97–2.31 Å, 0 to 2 Na at 2.27–3.03 Å, 0 to 2 Ca at 2.22–3.06 Å
Volume 247.5 Å³ per formula unit, formation energy -3808 kJ/mol